## Mixtures of solids and their lowest-energy products at 0 K (calculated)

ZnBr2 + FeBr3: no products of lower energy found
3 Ho2S3 + 6 Sm → 3 Ho + HoS + 2 Sm3HoS4   -643 ± 70 kJ/mol
RhCl3 + TcCl4: no products of lower energy found
GeS2 + Re → Ge + ReS2   -50 ± 13 kJ/mol
RbCl + LiCl → RbLiCl2   -2 ± 3 kJ/mol
NiF2 + ErF3: no products of lower energy found